Relaxed crystal structures (computed, from a machine-learned potential, ±1.2 kcal/mol per atom)

Li9Co5Mn2O16
Space group C2 (No. 5), 64 atoms in the conventional cell
Cell: a = 11.380 Å, b = 5.604 Å, c = 7.988 Å, β = 91.11 °
Li ×4 at 0.3795 0.8662 0.7369; neighbours 6 O at 2.00–2.19 Å
Li ×4 at 0.2484 0.1253 0.4986; neighbours 6 O at 2.01–2.09 Å
Li ×2 at 0.5000 0.6287 0.0000; neighbours 6 O at 1.97–2.12 Å
Li ×4 at 0.1252 0.8820 0.2594; neighbours 6 O at 2.05–2.16 Å
Li ×2 at 0.5000 0.1174 0.0000; neighbours 6 O at 2.06–2.10 Å
Li ×2 at 0.5000 0.6339 0.5000; neighbours 6 O at 1.97–2.04 Å
Mn ×4 at 0.6233 0.3786 0.7447; neighbours 6 O at 1.84–1.96 Å
Co ×4 at 0.3752 0.8740 0.2517; neighbours 6 O at 1.88–1.94 Å
Co ×4 at 0.2496 0.1236 0.9999; neighbours 6 O at 1.90–1.92 Å
Co ×2 at 0.5000 0.1243 0.5000; neighbours 6 O at 1.90–1.94 Å
O ×4 at 0.2394 0.1239 0.7599; neighbours 1 Mn at 1.91 Å, 2 Co at 1.92 Å, 3 Li at 2.09–2.16 Å
O ×4 at 0.6195 0.8891 0.5126; neighbours 2 Co at 1.88 Å, 4 Li at 1.97–2.09 Å
O ×4 at 0.3636 0.8754 0.0096; neighbours 3 Co at 1.90–1.94 Å, 3 Li at 2.06–2.19 Å
O ×4 at 0.4882 0.6201 0.2460; neighbours 1 Mn at 1.86 Å, 1 Co at 1.92 Å, 4 Li at 1.97–2.05 Å
O ×4 at 0.6216 0.3667 0.5150; neighbours 1 Mn at 1.84 Å, 1 Co at 1.94 Å, 4 Li at 2.01–2.05 Å
O ×4 at 0.2406 0.6257 0.7620; neighbours 2 Co at 1.90–1.93 Å, 1 Mn at 1.95 Å, 3 Li at 2.06–2.09 Å
O ×4 at 0.3645 0.3708 0.0102; neighbours 2 Co at 1.91–1.92 Å, 1 Mn at 1.96 Å, 3 Li at 2.10–2.16 Å
O ×4 at 0.4902 0.1264 0.2592; neighbours 1 Mn at 1.91 Å, 2 Co at 1.92 Å, 3 Li at 2.08–2.10 Å
Volume 254.7 Å³ per formula unit, formation energy -1408 kcal/mol

Mn3TiO8
Space group R-3m (No. 166), 36 atoms in the conventional cell
Cell: a = 5.664 Å, c = 14.270 Å
Ti ×3 at 0.3333 0.6667 0.6667; neighbours 6 O at 1.96 Å, 6 Mn at 2.89 Å
Mn ×9 at 0.0000 0.5000 0.5000; neighbours 6 O at 1.90 Å, 2 Ti at 2.89 Å
O ×6 at 0.3333 0.6667 0.4319; neighbours 3 Mn at 1.90 Å
O ×18 at 0.1827 0.8173 0.5764; neighbours 2 Mn at 1.91 Å, 1 Ti at 1.96 Å
Volume 132.1 Å³ per formula unit, formation energy -572 kcal/mol

Mg2Cd
Space group Cmcm (No. 63), 12 atoms in the conventional cell
Cell: a = 3.199 Å, b = 15.867 Å, c = 5.030 Å
Mg ×4 at 0.5000 0.5564 0.2500; neighbours 6 Mg at 3.09–3.20 Å, 6 Cd at 3.11 Å
Mg ×4 at 0.0000 0.7261 0.2500; neighbours 4 Cd at 3.03–3.10 Å, 8 Mg at 3.08–3.20 Å
Cd ×4 at 0.5000 0.8881 0.2500; neighbours 10 Mg at 3.03–3.11 Å, 2 Cd at 3.20 Å
Volume 63.8 Å³ per formula unit, formation energy -4 kcal/mol

Li4Ni3Cr2Te3O16
Space group P1 (No. 1), 28 atoms in the conventional cell
Cell: a = 6.010 Å, b = 6.013 Å, c = 9.481 Å, α = 88.48 °, β = 89.80 °, γ = 61.62 °
Li ×1 at 0.6628 0.6603 0.1314; neighbours 4 O at 1.88–2.23 Å
Li ×1 at 0.9844 0.9753 0.0143; neighbours 4 O at 1.74–2.09 Å
Li ×1 at 0.9773 0.9924 0.4931; neighbours 4 O at 1.78–2.08 Å
Li ×1 at 0.3430 0.3041 0.5939; neighbours 4 O at 1.89–2.13 Å
Cr ×1 at 0.6864 0.6755 0.5002; neighbours 6 O at 1.84–2.30 Å
Cr ×1 at 0.3283 0.3593 0.0259; neighbours 6 O at 1.87–2.19 Å
Ni ×1 at 0.8408 0.8259 0.7815; neighbours 6 O at 1.98–2.19 Å
Ni ×1 at 0.6652 0.1712 0.2832; neighbours 6 O at 2.03–2.14 Å
Ni ×1 at 0.1775 0.6620 0.2870; neighbours 6 O at 2.03–2.14 Å
Te ×1 at 0.8342 0.3322 0.7902; neighbours 6 O at 1.87–2.02 Å
Te ×1 at 0.3528 0.8281 0.7838; neighbours 6 O at 2.01–2.45 Å
Te ×1 at 0.1737 0.1721 0.2872; neighbours 6 O at 1.89–1.96 Å
O ×1 at 0.8653 0.3241 0.3983; neighbours 1 Te at 1.95 Å, 1 Li at 1.97 Å, 1 Cr at 2.12 Å, 1 Ni at 2.14 Å
O ×1 at 0.5204 0.5133 0.6676; neighbours 2 Te at 2.02 Å, 1 Li at 2.13 Å, 1 Cr at 2.30 Å
O ×1 at 0.6768 0.6446 0.8962; neighbours 2 Te at 1.96–2.01 Å, 1 Ni at 2.07 Å, 1 Li at 2.23 Å
O ×1 at 0.9558 0.0432 0.6778; neighbours 1 Li at 1.78 Å, 2 Te at 1.89–2.32 Å, 1 Ni at 1.98 Å
O ×1 at 0.0114 0.0130 0.1937; neighbours 1 Li at 1.74 Å, 1 Te at 1.89 Å, 2 Ni at 2.03 Å
O ×1 at 0.3312 0.8583 0.4025; neighbours 1 Te at 1.96 Å, 1 Li at 2.08 Å, 1 Cr at 2.09 Å, 1 Ni at 2.14 Å
O ×1 at 0.9642 0.4957 0.6632; neighbours 1 Te at 1.92 Å, 1 Ni at 2.11 Å, 1 Li at 2.12 Å, 1 Cr at 2.13 Å
O ×1 at 0.5483 0.9404 0.6428; neighbours 1 Cr at 1.98 Å, 1 Li at 1.98 Å, 1 Ni at 2.03 Å, 1 Te at 2.08 Å
O ×1 at 0.1082 0.2123 0.9163; neighbours 2 Te at 1.87–2.45 Å, 1 Li at 2.09 Å, 1 Cr at 2.19 Å
O ×1 at 0.8427 0.8253 0.3980; neighbours 1 Li at 1.82 Å, 1 Cr at 1.84 Å, 2 Ni at 2.07–2.10 Å
O ×1 at 0.4560 0.0477 0.1558; neighbours 1 Te at 1.95 Å, 1 Cr at 2.03 Å, 1 Li at 2.07 Å, 1 Ni at 2.13 Å
O ×1 at 0.0421 0.4697 0.1609; neighbours 1 Te at 1.95 Å, 1 Cr at 2.00 Å, 1 Li at 2.02 Å, 1 Ni at 2.10 Å
O ×1 at 0.3338 0.3203 0.3943; neighbours 1 Li at 1.89 Å, 1 Te at 1.90 Å, 2 Ni at 2.05 Å
O ×1 at 0.6706 0.1779 0.8978; neighbours 1 Te at 1.92 Å, 1 Li at 2.00 Å, 1 Ni at 2.19 Å, 1 Cr at 2.19 Å
O ×1 at 0.4785 0.4828 0.1532; neighbours 1 Cr at 1.87 Å, 1 Li at 1.88 Å, 2 Ni at 2.04–2.06 Å
O ×1 at 0.1686 0.6728 0.9018; neighbours 1 Li at 1.96 Å, 1 Cr at 2.01 Å, 1 Ni at 2.07 Å, 1 Te at 2.07 Å
Volume 301.3 Å³ per formula unit, formation energy -1027 kcal/mol